## Relaxed crystal structures (calculated, ±0.05 eV per atom)

Hg3Se2Br2
Space group C2/m (No. 12), 56 atoms in the conventional cell
Cell: a = 17.343 Å, b = 9.285 Å, c = 9.793 Å, β = 90.57 °
Hg ×8 at 0.6231 0.2750 0.2016; neighbours 2 Se at 2.53 Å, 3 Br at 2.84–3.41 Å
Hg ×4 at 0.7500 0.2500 0.5000; neighbours 2 Se at 2.51 Å, 4 Br at 3.15–3.21 Å
Hg ×4 at 0.5000 0.2635 0.5000; neighbours 2 Se at 2.51 Å, 4 Br at 3.13–3.26 Å
Hg ×4 at 0.5281 0.0000 0.7712; neighbours 2 Se at 2.49 Å, 3 Br at 3.00–3.35 Å
Hg ×4 at 0.7257 0.5000 0.7847; neighbours 2 Se at 2.51 Å, 3 Br at 2.89–3.45 Å
Se ×8 at 0.5203 0.2676 0.7537; neighbours 3 Hg at 2.49–2.53 Å
Se ×8 at 0.7669 0.7325 0.2460; neighbours 3 Hg at 2.51–2.53 Å
Br ×4 at 0.8771 0.5000 0.5254; neighbours 5 Hg at 3.21–3.35 Å
Br ×4 at 0.8726 0.0000 0.5237; neighbours 7 Hg at 3.13–3.45 Å
Br ×4 at 0.8837 0.0000 0.9941; neighbours 3 Hg at 2.84–2.89 Å
Br ×4 at 0.6244 0.0000 0.0277; neighbours 5 Hg at 3.00–3.31 Å
Volume 197.1 Å³ per formula unit, formation energy −3.18 eV per formula unit

Cd5H18C8N20Cl4O2
Space group P2_1/c (No. 14), 114 atoms in the conventional cell
Cell: a = 9.126 Å, b = 10.182 Å, c = 13.756 Å, β = 94.38 °
Cd ×4 at 0.5165 0.5433 0.6222; neighbours 2 O at 2.29 Å, 3 N at 2.33–2.59 Å, 1 Cl at 2.59 Å
Cd ×2 at 0.0000 0.0000 0.5000; neighbours 4 N at 2.32–2.34 Å, 2 Cl at 2.69 Å
Cd ×4 at 0.1872 0.6700 0.5096; neighbours 1 O at 2.27 Å, 3 N at 2.28–2.41 Å, 2 Cl at 2.64–2.71 Å
H ×4 at 0.5263 0.2928 0.5356; neighbours 1 O at 0.97 Å
H ×4 at 0.8339 0.4502 0.6745; neighbours 1 N at 1.01 Å
H ×4 at 0.4953 0.2413 0.7110; neighbours 1 N at 1.02 Å
H ×4 at 0.6521 0.1603 0.7329; neighbours 1 N at 1.02 Å
H ×4 at 0.5640 0.8772 0.6114; neighbours 1 N at 1.01 Å
H ×4 at 0.7408 0.6988 0.7589; neighbours 1 N at 1.01 Å
H ×4 at 0.9996 0.9670 0.8654; neighbours 1 N at 1.02 Å
H ×4 at 0.8033 0.6998 0.8764; neighbours 1 N at 1.01 Å
H ×4 at 0.6705 0.9729 0.5484; neighbours 1 N at 1.01 Å
C ×4 at 0.8605 0.6131 0.5957; neighbours 3 N at 1.31–1.39 Å
C ×4 at 0.6489 0.3327 0.8008; neighbours 3 N at 1.31–1.40 Å
C ×4 at 0.7454 0.7902 0.5689; neighbours 3 N at 1.32–1.38 Å
C ×4 at 0.7196 0.5280 0.8287; neighbours 3 N at 1.32–1.37 Å
N ×4 at 0.6328 0.8803 0.5573; neighbours 2 H at 1.01 Å, 1 C at 1.38 Å
N ×4 at 0.2093 0.9545 0.6041; neighbours 1 C at 1.32 Å, 1 N at 1.38 Å, 1 Cd at 2.34 Å
N ×4 at 0.7275 0.6627 0.8263; neighbours 2 H at 1.01 Å, 1 C at 1.37 Å
N ×4 at 0.5776 0.2200 0.7627; neighbours 2 H at 1.02 Å, 1 C at 1.40 Å, 1 Cd at 2.59 Å
N ×4 at 0.8907 0.4818 0.6183; neighbours 2 H at 1.01 Å, 1 C at 1.39 Å, 1 Cd at 2.41 Å
N ×4 at 0.9543 0.6924 0.5585; neighbours 1 C at 1.31 Å, 1 N at 1.39 Å, 1 Cd at 2.29 Å
N ×4 at 0.2591 0.8278 0.6210; neighbours 1 C at 1.31 Å, 1 N at 1.38 Å, 1 Cd at 2.28 Å
N ×4 at 0.6291 0.4566 0.7654; neighbours 2 C at 1.36 Å, 1 Cd at 2.33 Å
N ×4 at 0.8792 0.8101 0.5412; neighbours 1 C at 1.32 Å, 1 N at 1.39 Å, 1 Cd at 2.32 Å
N ×4 at 0.7269 0.6675 0.6044; neighbours 2 C at 1.35 Å, 1 Cd at 2.33 Å
Cl ×4 at 0.1345 0.6503 0.8730; neighbours 2 Cd at 2.64–2.69 Å
Cl ×4 at 0.7530 0.9687 0.8645; neighbours 2 Cd at 2.59–2.71 Å
O ×4 at 0.5782 0.3733 0.5240; neighbours 1 H at 0.97 Å, 3 Cd at 2.27–2.29 Å
Volume 637.2 Å³ per formula unit, formation energy −17.03 eV per formula unit

## Crystal structures of HgC4NBr3 (±6 kJ/mol)

1) P2_1, 216.2 Å³ per formula unit, relative energy 0.0 kJ/mol; a = 7.896 Å, b = 13.355 Å, c = 8.236 Å, β = 95.2 °
   Hg: 4 Br at 2.46–3.17 Å, 0 to 1 N at 2.55 Å
   C: 0 to 2 C at 1.25–1.33 Å, 0 to 1 Br at 1.76 Å, 0 to 1 N at 1.18–1.28 Å
   Br: 0 to 2 Hg at 2.46–3.17 Å, 0 to 1 C at 1.76 Å
   N: 1 to 2 C at 1.18–1.28 Å, 0 to 1 Hg at 2.55 Å
2) P2_1, 216.6 Å³ per formula unit, relative energy 23.7 kJ/mol; a = 7.002 Å, b = 13.061 Å, c = 9.848 Å, β = 105.9 °
   Hg: 0 to 1 C at 2.07 Å, 3 Br at 2.39–3.41 Å
   C: 0 to 2 C at 1.21–1.31 Å, 0 to 1 N at 1.19–1.34 Å, 0 to 1 Br at 1.77–1.92 Å, 0 to 1 Hg at 2.07 Å
   Br: 0 to 1 C at 1.77–1.92 Å, 0 to 2 Hg at 2.39–3.41 Å
   N: 2 C at 1.19–1.34 Å

## Median bond lengths in relaxed crystals

bond: Hg(II)–Br
neighbours: 4
average length, median (Å): 2.60
average length, middle 80% (Å): 2.59–2.61
crystals: 4
example: Cs2HgBr4